Mixtures of solids and their lowest-energy products at 0 K (calculated)

SnS + BeS: no products of lower energy found
2 TiBr4 + Cr = CrBr2 + 2 TiBr3   −158 ± 20 kJ/mol
KBr + TiBr4: no products of lower energy found
12 SmBr3 + 5 Ho = 5 HoBr2 + 2 Sm6Br13   −1181 ± 80 kJ/mol
Dy2Se3 + Al: no products of lower energy found
Al2S3 + Ga: no products of lower energy found
3 NdCl3 + Pr = 3 NdCl2 + PrCl3   −53 ± 20 kJ/mol
SmN + Gd = Sm + GdN   −18 ± 20 kJ/mol
HfS2 + Pb: no products of lower energy found
2 PtI2 + 2 CsI = Pt + Cs2PtI6   −68 ± 19 kJ/mol

* * *

SnS2 + Ce2S3 ⟶ Ce2SnS5   -7 ± 4 kcal/mol
ReO2 + Sc2O3: no products of lower energy found
PmN + Gd ⟶ Pm + GdN   -4 ± 6 kcal/mol
NbBr5 + AgBr: no products of lower energy found
SiF4 + RuF3: no products of lower energy found
Lu2O3 + 2 Y ⟶ 2 Lu + Y2O3   -2 ± 3 kcal/mol
Tm2Te3 + As2Te3 ⟶ 2 As + 2 TmTe3   -3 ± 9 kcal/mol
MoS2 + BaS: no products of lower energy found
3 P2Se5 + 10 Ce ⟶ 6 P + 5 Ce2Se3   -1279 ± 30 kcal/mol
3 ReS2 + 2 Tl ⟶ Tl2Re3S6   -10 ± 9 kcal/mol

* * *

Crystal structures of SnS2 (±7 meV/atom)

1) I-42d, 78.7 Å³ per formula unit, energy above the lowest 82 meV/atom; a = 5.523 Å, c = 10.318 Å
   Sn (0.500, 0.000, 0.250): 4 S at 2.39 Å
   S (0.234, 0.250, 0.125): 2 Sn at 2.39 Å

2) P6_3mc, 67.5 Å³ per formula unit, energy above the lowest 1 meV/atom; a = 3.636 Å, c = 11.791 Å
   Sn (0.333, 0.667, 0.625): 6 S at 2.55 Å
   S (0.667, 0.333, 0.748): 3 Sn at 2.55 Å
   S (0.000, 0.000, 0.001): 3 Sn at 2.56 Å

3) Fd-3m, 67.9 Å³ per formula unit, energy above the lowest 3 meV/atom; a = 10.280 Å; origin choice 2
   Sn (0.000, 0.750, 0.250): 6 S at 2.55 Å
   S (0.752, 0.998, 0.498): 3 Sn at 2.55 Å

4) P-3m1, 67.2 Å³ per formula unit, energy above the lowest 0 meV/atom; a = 3.636 Å, c = 5.871 Å
   Sn (0.000, 0.000, 0.000): 6 S at 2.55 Å
   S (0.333, 0.667, 0.248): 3 Sn at 2.55 Å